## Crystal structure (calculated, machine-learned potential, ±0.7 kcal/mol per atom)

Ba3YIr2O9
Space group P6_3/mmc (No. 194), 30 atoms in the conventional cell
Cell: a = 5.855 Å, c = 14.511 Å
Ba ×2 at 0.0000 0.0000 0.7500; neighbours 12 O at 2.93–2.96 Å
Ba ×4 at 0.6667 0.3333 0.4076; neighbours 12 O at 2.90–3.05 Å
Y ×2 at 0.0000 0.0000 0.5000; neighbours 6 O at 2.19 Å
Ir ×4 at 0.6667 0.3333 0.6643; neighbours 6 O at 1.95–2.03 Å, 1 Ir at 2.49 Å
O ×6 at 0.9827 0.4913 0.7500; neighbours 2 Ir at 2.03 Å, 4 Ba at 2.90–2.93 Å
O ×12 at 0.8239 0.6479 0.9129; neighbours 1 Ir at 1.95 Å, 1 Y at 2.19 Å, 4 Ba at 2.93–3.05 Å
Volume 215.4 Å³ per formula unit, formation energy -826 kcal/mol
Same arrangement of atoms: Ba3ZnRu2O9, LiBa3Os2O9, Ba3PrIr2O9, Ba3LuRu2O9

---

## Crystal structures (±1.2 kcal/mol per atom)

### Mg14CoNbO16
Space group P4/mmm (No. 123), 32 atoms in the conventional cell
Cell: a = 8.467 Å, c = 4.210 Å
Mg ×2; neighbours 6 O at 2.04–2.10 Å
Mg ×4; neighbours 6 O at 2.09–2.14 Å
Mg ×4; neighbours 6 O at 2.05–2.18 Å
Mg ×4; neighbours 6 O at 2.08–2.16 Å
Nb ×1; neighbours 6 O at 2.10–2.19 Å
Co ×1; neighbours 6 O at 2.10–2.17 Å
O ×4; neighbours 5 Mg at 2.06–2.11 Å, 1 Co at 2.17 Å
O ×4; neighbours 5 Mg at 2.04–2.16 Å, 1 Nb at 2.19 Å
O ×4; neighbours 6 Mg at 2.11–2.12 Å
O ×1; neighbours 4 Mg at 2.09 Å, 2 Co at 2.10 Å
O ×2; neighbours 6 Mg at 2.05–2.14 Å
O ×1; neighbours 2 Nb at 2.10 Å, 4 Mg at 2.18 Å
Volume 301.8 Å³ per formula unit, formation energy -2105 kcal/mol

### Li2ZnSi
Space group P6_3/mmc (No. 194), 8 atoms in the conventional cell
Cell: a = 4.216 Å, c = 8.165 Å
Li ×4; neighbours 4 Si at 2.72–2.79 Å, 4 Li at 2.73–2.78 Å, 3 Zn at 2.79 Å
Zn ×2; neighbours 3 Si at 2.43 Å, 6 Li at 2.79 Å
Si ×2; neighbours 3 Zn at 2.43 Å, 8 Li at 2.72–2.79 Å
Volume 62.8 Å³ per formula unit, formation energy -26 kcal/mol

### MgVO2
Space group C2/m (No. 12), 32 atoms in the conventional cell
Cell: a = 15.188 Å, b = 2.946 Å, c = 10.136 Å, β = 131.67 °
Mg ×4; neighbours 5 O at 2.00–2.12 Å
Mg ×4; neighbours 4 O at 2.04–2.09 Å
V ×4; neighbours 6 O at 1.94–2.21 Å
V ×4; neighbours 6 O at 2.11–2.24 Å
O ×4; neighbours 3 V at 1.94–2.11 Å, 1 Mg at 2.00 Å
O ×4; neighbours 3 V at 2.00–2.17 Å, 2 Mg at 2.04 Å
O ×4; neighbours 3 Mg at 2.09–2.12 Å, 3 V at 2.16–2.21 Å
O ×4; neighbours 3 Mg at 2.08–2.12 Å, 3 V at 2.18–2.24 Å
Volume 42.3 Å³ per formula unit, formation energy -213 kcal/mol

### MgEu2Se4
Space group Fd-3m (No. 227), 56 atoms in the conventional cell
Cell: a = 11.684 Å
Eu ×16; neighbours 6 Se at 2.88 Å
Mg ×8; neighbours 4 Se at 2.60 Å
Se ×32; neighbours 1 Mg at 2.60 Å, 3 Eu at 2.88 Å
Volume 199.4 Å³ per formula unit, formation energy -270 kcal/mol

### CsUN3O11
Space group R-3c (No. 167), 96 atoms in the conventional cell
Cell: a = 9.472 Å, c = 19.360 Å
Cs ×6; neighbours 14 O at 3.08–3.37 Å
U ×6; neighbours 8 O at 1.76–2.48 Å
N ×18; neighbours 3 O at 1.21–1.27 Å
O ×12; neighbours 1 U at 1.76 Å, 1 Cs at 3.08 Å
O ×18; neighbours 1 N at 1.21 Å, 2 Cs at 3.23 Å
O ×36; neighbours 1 N at 1.27 Å, 1 U at 2.48 Å, 1 Cs at 3.37 Å
Volume 250.7 Å³ per formula unit, formation energy -471 kcal/mol

### Cs2InAsF6
Space group P1 (No. 1), 10 atoms in the conventional cell
Cell: a = 6.471 Å, b = 6.530 Å, c = 6.699 Å, α = 115.42 °, β = 91.77 °, γ = 118.68 °
Cs ×1; neighbours 10 F at 2.96–3.74 Å
Cs ×1; neighbours 10 F at 2.89–3.74 Å
In ×1; neighbours 3 F at 2.19–2.31 Å
As ×1; neighbours 3 F at 1.76–1.81 Å
F ×1; neighbours 1 In at 2.19 Å, 4 Cs at 3.02–3.74 Å
F ×1; neighbours 1 As at 1.81 Å, 3 Cs at 3.04–3.74 Å
F ×1; neighbours 1 As at 1.76 Å, 4 Cs at 3.31–3.54 Å
F ×1; neighbours 1 As at 1.77 Å, 3 Cs at 3.10–3.52 Å
F ×1; neighbours 1 In at 2.22 Å, 3 Cs at 2.89–3.32 Å
F ×1; neighbours 1 In at 2.31 Å, 3 Cs at 2.96–3.74 Å
Volume 214.0 Å³ per formula unit, formation energy -566 kcal/mol